Isostructural LRuGe, L = La, Pr, Nd and Sm, P4/nmm (No. 129) (computed, from a machine-learned potential, ±1.2 kcal/mol per atom)

compound  a (Å)  c (Å)  volume per formula unit (Å³)  L–Ru distance (Å)  formation energy from the elements (kcal/mol)
LaRuGe    4.314  6.975  64.9                          3.08               -49
PrRuGe    4.286  6.778  62.2                          3.02               -51
NdRuGe    4.278  6.734  61.6                          3.01               -51
SmRuGe    4.265  6.648  60.5                          2.98               -51

---

Isostructural MYCd2, M = La, Er, Yb and Lu, Fm-3m (No. 225) (±5 kJ/mol per atom)

| compound | a (Å) | volume per formula unit (Å³) | M–Cd distance (Å) | energy of formation (kJ/mol) |
| --- | --- | --- | --- | --- |
| LaYCd2 | 7.626 | 110.9 | 3.30 | -131 |
| ErYCd2 | 7.374 | 100.2 | 3.19 | -141 |
| YbYCd2 | 7.460 | 103.8 | 3.23 | -131 |
| LuYCd2 | 7.338 | 98.8 | 3.18 | -137 |

---

Isostructural MYbAu2, M = La, Pr, Nd, Pm and Sm, Fm-3m (No. 225) (±0.05 eV per atom)

- LaYbAu2: a 7.320 Å, volume per formula unit 98.0 Å³, M–Au distance 3.17 Å, formation energy from the elements −3.03 eV per formula unit
- PrYbAu2: a 7.238 Å, volume per formula unit 94.8 Å³, M–Au distance 3.13 Å, formation energy from the elements −3.09 eV per formula unit
- NdYbAu2: a 7.213 Å, volume per formula unit 93.8 Å³, M–Au distance 3.12 Å, formation energy from the elements −3.10 eV per formula unit
- PmYbAu2: a 7.187 Å, volume per formula unit 92.8 Å³, M–Au distance 3.11 Å, formation energy from the elements −3.10 eV per formula unit
- SmYbAu2: a 7.172 Å, volume per formula unit 92.2 Å³, M–Au distance 3.11 Å, formation energy from the elements −3.13 eV per formula unit